Crystal structures (computed, ±0.05 eV per atom)

### IrN2
Space group Pnnm (No. 58), 6 atoms in the conventional cell
Cell: a = 4.042 Å, b = 4.866 Å, c = 2.757 Å
Ir ×2 at 0.5000 0.0000 0.5000; neighbours 6 N at 2.05–2.08 Å
N ×4 at 0.3695 0.4074 0.5000; neighbours 1 N at 1.39 Å, 3 Ir at 2.05–2.08 Å
Volume 27.1 Å³ per formula unit, formation energy 1.70 eV per formula unit

### Ca7MgCo8O24
Space group Pm (No. 6), 40 atoms in the conventional cell
Cell: a = 7.346 Å, b = 7.336 Å, c = 7.386 Å, β = 91.05 °
Ca ×1 at 0.0276 0.0000 0.4772; neighbours 10 O at 2.27–3.03 Å
Ca ×1 at 0.0207 0.0000 0.9659; neighbours 9 O at 2.26–3.08 Å
Ca ×1 at 0.5321 0.0000 0.9826; neighbours 10 O at 2.26–2.96 Å
Ca ×1 at 0.9715 0.5000 0.5160; neighbours 10 O at 2.26–2.91 Å
Ca ×1 at 0.9817 0.5000 0.0321; neighbours 10 O at 2.26–3.05 Å
Ca ×1 at 0.4792 0.5000 0.5262; neighbours 10 O at 2.25–2.99 Å
Ca ×1 at 0.4679 0.5000 0.0221; neighbours 10 O at 2.28–3.04 Å
Mg ×1 at 0.5210 0.0000 0.4805; neighbours 6 O at 2.05–2.55 Å
Co ×2 at 0.7473 0.2486 0.2534; neighbours 6 O at 1.88–1.93 Å
Co ×2 at 0.7483 0.2500 0.7475; neighbours 6 O at 1.87–1.92 Å
Co ×2 at 0.2536 0.2460 0.2501; neighbours 6 O at 1.85–1.92 Å
Co ×2 at 0.2546 0.2476 0.7475; neighbours 6 O at 1.87–1.93 Å
O ×1 at 0.7529 0.0000 0.3162; neighbours 2 Co at 1.88 Å, 1 Mg at 2.11 Å, 2 Ca at 2.32–2.93 Å
O ×1 at 0.6890 0.0000 0.7056; neighbours 2 Co at 1.91 Å, 1 Mg at 2.05 Å, 3 Ca at 2.37–3.08 Å
O ×1 at 0.2067 0.0000 0.2136; neighbours 2 Co at 1.86 Å, 3 Ca at 2.26–2.96 Å
O ×1 at 0.2831 0.0000 0.7993; neighbours 2 Co at 1.87 Å, 3 Ca at 2.26–3.00 Å
O ×1 at 0.7224 0.5000 0.2052; neighbours 2 Co at 1.89 Å, 4 Ca at 2.29–2.99 Å
O ×1 at 0.7997 0.5000 0.7820; neighbours 2 Co at 1.89 Å, 4 Ca at 2.26–3.04 Å
O ×1 at 0.2833 0.5000 0.2862; neighbours 2 Co at 1.89 Å, 4 Ca at 2.26–2.88 Å
O ×1 at 0.2214 0.5000 0.6994; neighbours 2 Co at 1.90 Å, 4 Ca at 2.26–3.05 Å
O ×2 at 0.9994 0.2782 0.2978; neighbours 2 Co at 1.89–1.92 Å, 3 Ca at 2.30–2.55 Å
O ×2 at 0.0011 0.2088 0.7027; neighbours 2 Co at 1.91 Å, 3 Ca at 2.27–2.55 Å
O ×2 at 0.4982 0.2174 0.2009; neighbours 2 Co at 1.85–1.88 Å, 2 Ca at 2.28–2.47 Å
O ×2 at 0.5016 0.2924 0.7961; neighbours 2 Co at 1.87 Å, 3 Ca at 2.28–2.56 Å
O ×2 at 0.7052 0.2941 0.5009; neighbours 2 Co at 1.87–1.89 Å, 2 Ca at 2.25–2.47 Å, 1 Mg at 2.55 Å
O ×2 at 0.7921 0.2057 0.0007; neighbours 2 Co at 1.92 Å, 3 Ca at 2.28–2.58 Å
O ×2 at 0.3137 0.1964 0.4993; neighbours 2 Co at 1.92 Å, 1 Mg at 2.10 Å, 2 Ca at 2.54 Å
O ×2 at 0.2049 0.2898 0.9979; neighbours 2 Co at 1.92 Å, 3 Ca at 2.27–2.53 Å
Volume 398.0 Å³ per formula unit, formation energy -74.91 eV per formula unit